# Relaxed crystal structures (computed, ±1.2 kcal/mol per atom)

### Sm3Tl5
Space group Cmcm (No. 63), 32 atoms in the conventional cell
Cell: a = 10.051 Å, b = 8.126 Å, c = 10.432 Å
Sm ×4 at 0.5000 0.6236 0.2500
Sm ×8 at 0.7958 0.5000 0.5000
Tl ×4 at 0.5000 0.0075 0.2500
Tl ×8 at 0.5000 0.3073 0.0433
Tl ×8 at 0.2841 0.2890 0.2500
Volume 213.0 Å³ per formula unit, formation energy -103 kcal/mol

### SrCrO4
Space group P2_1/c (No. 14), 24 atoms in the conventional cell
Cell: a = 7.151 Å, b = 6.995 Å, c = 7.343 Å, β = 103.79 °
Sr ×4 at 0.6583 0.1512 0.1745
Cr ×4 at 0.2336 0.3926 0.8118
O ×4 at 0.7157 0.4780 0.3597
O ×4 at 0.6051 0.7154 0.6409
O ×4 at 0.7366 0.0383 0.5071
O ×4 at 0.9826 0.6921 0.2455
Volume 89.2 Å³ per formula unit, formation energy -336 kcal/mol

### Rb2Cu2I4O
Space group P2_12_12_1 (No. 19), 36 atoms in the conventional cell
Cell: a = 7.482 Å, b = 11.150 Å, c = 13.748 Å
Rb ×4 at 0.0333 0.3752 0.8802
Rb ×4 at 0.3480 0.1267 0.4995
Cu ×4 at 0.9810 0.0103 0.2338
Cu ×4 at 0.9302 0.2480 0.2548
I ×4 at 0.7102 0.4257 0.2154
I ×4 at 0.7905 0.0943 0.3781
I ×4 at 0.7318 0.1633 0.6729
I ×4 at 0.0299 0.1633 0.0852
O ×4 at 0.5207 0.8776 0.0439
Volume 286.7 Å³ per formula unit, formation energy -145 kcal/mol

### V3O4F4
Space group Pm (No. 6), 11 atoms in the conventional cell
Cell: a = 4.551 Å, b = 2.995 Å, c = 9.126 Å, β = 90.24 °
V ×1 at 0.0157 0.0000 0.8715
V ×1 at 0.4873 0.0000 0.3636
V ×1 at 0.5127 0.5000 0.6355
O ×1 at 0.6998 0.5000 0.4638
O ×1 at 0.6989 0.0000 0.7282
O ×1 at 0.2933 0.0000 0.5353
O ×1 at 0.1898 0.5000 0.7741
F ×1 at 0.7534 0.0000 0.2285
F ×1 at 0.7981 0.5000 0.9556
F ×1 at 0.2716 0.5000 0.2846
F ×1 at 0.2503 0.0000 0.0188
Volume 124.4 Å³ per formula unit, formation energy -657 kcal/mol